LiMg6Ti polymorphs (computed, ±7 meV/atom)

a) P-6m2, 170.1 Å³ per formula unit, energy above the lowest 0 meV/atom; a = 6.277 Å, c = 4.985 Å
   Li (0.667, 0.333, 0.000): 12 Mg at 3.08–3.14 Å
   Mg (0.500, 0.500, 0.500): 2 Li at 3.08 Å, 8 Mg at 3.10–3.14 Å, 2 Ti at 3.14 Å
   Mg (0.162, 0.838, 0.000): 8 Mg at 3.04–3.23 Å, 2 Ti at 3.05 Å, 2 Li at 3.14 Å
   Ti (0.000, 0.000, 0.500): 12 Mg at 3.05–3.14 Å
b) P4/mmm, 170.3 Å³ per formula unit, energy above the lowest 2 meV/atom; a = 6.241 Å, c = 4.371 Å
   Li (0.000, 0.000, 0.500): 12 Mg at 3.12–3.15 Å
   Mg (0.000, 0.500, 0.500): 8 Mg at 3.11 Å, 2 Ti at 3.12 Å, 2 Li at 3.12 Å
   Mg (0.744, 0.744, 0.000): 8 Mg at 3.04–3.20 Å, 2 Ti at 3.07 Å, 2 Li at 3.15 Å
   Ti (0.500, 0.500, 0.500): 12 Mg at 3.07–3.12 Å

Relaxed crystal structures (±0.05 eV/atom)

MgTi
Space group Pbcm (No. 57), 24 atoms in the conventional cell
Cell: a = 6.107 Å, b = 15.858 Å, c = 4.820 Å
Mg ×4 at 0.8836 0.8626 0.7500
Mg ×4 at 0.3667 0.8628 0.7500
Mg ×4 at 0.6258 0.8135 0.2500
Ti ×4 at 0.8820 0.9768 0.2500
Ti ×4 at 0.3674 0.9737 0.2500
Ti ×4 at 0.1258 0.8111 0.2500
Volume 38.9 Å³ per formula unit, formation energy 0.197 eV/atom

---

Mg2Ti
Space group P2_1/m (No. 11), 24 atoms in the conventional cell
Cell: a = 8.370 Å, b = 4.869 Å, c = 12.308 Å, β = 100.95 °
Mg ×2 at 0.7150 0.7500 0.3994
Mg ×2 at 0.7076 0.7500 0.1541
Mg ×2 at 0.9366 0.2500 0.4251
Mg ×2 at 0.9367 0.2500 0.1795
Mg ×2 at 0.9304 0.2500 0.6807
Mg ×2 at 0.9395 0.2500 0.9297
Mg ×2 at 0.3906 0.7500 0.9903
Mg ×2 at 0.3924 0.7500 0.4863
Ti ×2 at 0.7202 0.7500 0.8868
Ti ×2 at 0.7178 0.7500 0.6675
Ti ×2 at 0.4261 0.7500 0.7418
Ti ×2 at 0.3847 0.7500 0.2375
Volume 61.6 Å³ per formula unit, formation energy 0.117 eV/atom

MgTi2O5 polymorphs (±1.2 kcal/mol)

a) Cmcm, 89.9 Å³ per formula unit, energy above the lowest 0.0 kcal/mol; a = 3.728 Å, b = 9.665 Å, c = 9.976 Å
   Mg (0.500, 0.196, 0.750): 6 O at 1.99–2.19 Å
   Ti (0.000, 0.367, 0.567): 6 O at 1.79–2.16 Å
   O (0.500, 0.314, 0.562): 3 Ti at 1.93–2.16 Å, 1 Mg at 2.19 Å
   O (0.500, 0.046, 0.613): 2 Ti at 1.79–1.99 Å, 1 Mg at 1.99 Å
   O (0.000, 0.282, 0.750): 2 Ti at 2.00 Å, 2 Mg at 2.04 Å
b) Pmmn, 95.5 Å³ per formula unit, energy above the lowest 30.5 kcal/mol; a = 3.405 Å, b = 11.757 Å, c = 4.771 Å; origin choice 2
   Mg (0.250, 0.750, 0.359): 8 O at 2.18–2.49 Å
   Ti (0.750, 0.602, 0.907): 5 O at 1.71–2.07 Å
   O (0.250, 0.250, 0.927): 2 Ti at 1.91 Å, 2 Mg at 2.18 Å
   O (0.250, 0.574, 0.070): 3 Ti at 1.90–2.07 Å, 1 Mg at 2.49 Å
   O (0.750, 0.862, 0.560): 1 Ti at 1.71 Å, 2 Mg at 2.35 Å
c) Cmcm, 104.0 Å³ per formula unit, energy above the lowest 17.9 kcal/mol; a = 3.704 Å, b = 9.961 Å, c = 11.280 Å
   Mg (0.500, 0.393, 0.750): 6 O at 1.99–2.34 Å
   Ti (0.000, 0.202, 0.598): 5 O at 1.67–2.01 Å
   O (0.500, 0.200, 0.250): 2 Ti at 1.97 Å, 2 Mg at 2.07 Å
   O (0.000, 0.238, 0.078): 3 Ti at 1.96–2.01 Å, 1 Mg at 2.34 Å
   O (0.000, 0.038, 0.629): 1 Ti at 1.67 Å, 1 Mg at 1.99 Å